Relaxed crystal structures (computed, machine-learned potential, ±3 kJ/mol per atom)

Zr9W4S
Space group P6_3/mmc (No. 194), 28 atoms in the conventional cell
Cell: a = 8.706 Å, c = 8.649 Å
Zr ×6 at 0.0834 0.5417 0.7500
Zr ×12 at 0.3940 0.1970 0.5513
W ×2 at 0.0000 0.0000 0.5000
W ×6 at 0.7824 0.8912 0.7500
S ×2 at 0.6667 0.3333 0.7500
Volume 283.9 Å³ per formula unit, formation energy -384 kJ/mol
Same arrangement of atoms: Zr9Mo4S, Hf9W4Se, Hf9Mo4Se, Hf9Re4Se

---

Cs8Ta6O19
Space group I4/m (No. 87), 66 atoms in the conventional cell
Cell: a = 9.787 Å, c = 13.980 Å
Cs ×16 at 0.2122 0.4192 0.1510
Ta ×8 at 0.1098 0.7851 0.0000
Ta ×4 at 0.0000 0.0000 0.1670
O ×8 at 0.7080 0.1289 0.5000
O ×4 at 0.0000 0.0000 0.2964
O ×8 at 0.4169 0.2336 0.5000
O ×16 at 0.5931 0.3227 0.3601
O ×2 at 0.5000 0.5000 0.5000
Volume 669.5 Å³ per formula unit, formation energy -8874 kJ/mol

---

NaInSe2
Space group R-3m (No. 166), 12 atoms in the conventional cell
Cell: a = 3.954 Å, c = 20.702 Å
Na ×3 at 0.3333 0.6667 0.1667
In ×3 at 0.6667 0.3333 0.3333
Se ×6 at 0.6667 0.3333 0.0738
Volume 93.4 Å³ per formula unit, formation energy -381 kJ/mol
Same arrangement of atoms: NaEuS2, KYbSe2, NaSnS2

---

CsTlO2
Space group P6_3/mmc (No. 194), 8 atoms in the conventional cell
Cell: a = 3.510 Å, c = 13.238 Å
Cs ×2 at 0.3333 0.6667 0.7500
Tl ×2 at 0.0000 0.0000 0.0000
O ×4 at 0.3333 0.6667 0.4139
Volume 70.6 Å³ per formula unit, formation energy -441 kJ/mol
Same arrangement of atoms: Pr2CBr, Gd2CI, CsHoO2, LiAgF2

---

SnNbS2
Space group P6_3/mmc (No. 194), 8 atoms in the conventional cell
Cell: a = 3.303 Å, c = 17.295 Å
Nb ×2 at 0.6667 0.3333 0.7500
Sn ×2 at 0.0000 0.0000 0.0000
S ×4 at 0.0000 0.0000 0.3401
Volume 81.7 Å³ per formula unit, formation energy -385 kJ/mol
Same arrangement of atoms: PbNbS2, PbTaS2, SnTaS2

---

Ba2MgCu3TmO7
Space group P1 (No. 1), 14 atoms in the conventional cell
Cell: a = 3.595 Å, b = 5.675 Å, c = 10.202 Å, α = 91.78 °, β = 99.29 °, γ = 93.55 °
Ba ×1 at 0.1961 0.2915 0.8036
Ba ×1 at 0.8043 0.3714 0.1822
Tm ×1 at 0.9313 0.8031 0.5036
Mg ×1 at 0.4768 0.2792 0.4943
Cu ×1 at 0.3366 0.8584 0.2541
Cu ×1 at 0.6580 0.7657 0.7632
Cu ×1 at 0.9960 0.8494 0.0136
O ×1 at 0.4891 0.9708 0.6097
O ×1 at 0.2580 0.0786 0.1312
O ×1 at 0.9256 0.1623 0.4216
O ×1 at 0.7225 0.5245 0.6327
O ×1 at 0.3822 0.6253 0.3742
O ×1 at 0.6954 0.0172 0.8881
O ×1 at 0.7889 0.5692 0.9279
Volume 204.8 Å³ per formula unit, formation energy -2950 kJ/mol